Mixtures of solids and their lowest-energy products at 0 K (computed, from a machine-learned potential)

3 CoBr2 + 2 Zr → 3 Co + 2 ZrBr3   -6.22 ± 0.2 eV
BeS + US3: no products of lower energy found

* * *

PdSe + Nd2Se3: no products of lower energy found
MgBr2 + Cd: no products of lower energy found
PdF2 + Mg → Pd + MgF2   -7.95 ± 0.08 eV

* * *

NiI2 + PmI3: no products of lower energy found

LaI3 + Ti: no products of lower energy found

CrBr3 + BBr3: no products of lower energy found

Zr3N4 + CeN: no products of lower energy found

SrCl2 + RhCl3: no products of lower energy found

Ga2Te3 + Er2Te3: no products of lower energy found

ZnO + Pr2O3: no products of lower energy found

CdO + As2O5 ⟶ CdAs2O6
Formation energies (eV): CdO -2.66; As2O5 -9.46; CdAs2O6 -13.96.
ΔE = 1×(-13.96) − 1×(-2.66) − 1×(-9.46) = -1.84 ± 0.15 eV

* * *

SbF5 + AgF → AgSbF6
Formation energies (kJ/mol): SbF5 -1347.1; AgF -204.1; AgSbF6 -1680.6.
ΔE = 1×(-1680.6) − 1×(-1347.1) − 1×(-204.1) ≈ -129 ± 6 kJ/mol

Y2Se3 + IrSe2: no products of lower energy found

IrBr3 + CeBr3: no products of lower energy found

NH3 + CrN: no products of lower energy found

EuBr2 + 2 Rb → Eu + 2 RbBr
Formation energies (kJ/mol): EuBr2 -699.4; Rb 0.0; Eu 0.0; RbBr -388.6.
ΔE = 1×(0.0) + 2×(-388.6) − 1×(-699.4) − 2×(0.0) ≈ -78 ± 10 kJ/mol

3 TaBr5 + 5 Dy → 3 Ta + 5 DyBr3
Formation energies (kJ/mol): TaBr5 -580.0; Dy 0.0; Ta 0.0; DyBr3 -786.6.
ΔE = 3×(0.0) + 5×(-786.6) − 3×(-580.0) − 5×(0.0) ≈ -2193 ± 40 kJ/mol

2 OsO2 + 3 HgO → Hg + Hg2Os2O7
Formation energies (kJ/mol): OsO2 -285.0; HgO -89.7; Hg 0.0; Hg2Os2O7 -876.8.
ΔE = 1×(0.0) + 1×(-876.8) − 2×(-285.0) − 3×(-89.7) ≈ -38 ± 20 kJ/mol

ZnF2 + PdF4 → ZnPdF6
Formation energies (kJ/mol): ZnF2 -773; PdF4 -547; ZnPdF6 -1369.
ΔE = 1×(-1369) − 1×(-773) − 1×(-547) = -49 ± 6 kJ/mol

* * *

2 CeF3 + VF5 ⟶ 2 CeF4 + VF3
Formation energies (eV): CeF3 -17.724; VF5 -15.633; CeF4 -19.741; VF3 -12.669.
ΔE = 2×(-19.741) + 1×(-12.669) − 2×(-17.724) − 1×(-15.633) ≈ -1.07 ± 0.1 eV

2 CuS + Pt ⟶ Cu2S + PtS
Formation energies (eV): CuS -0.56; Pt 0.00; Cu2S -0.83; PtS -0.82.
ΔE = 1×(-0.83) + 1×(-0.82) − 2×(-0.56) − 1×(0.00) = -0.53 ± 0.17 eV

ZrS2 + Tl: no products of lower energy found

* * *

BeTe + Pb: no products of lower energy found
BeS + Mo: no products of lower energy found
NiBr2 + ZrBr4: no products of lower energy found
4 CrO3 + 3 Mo ⟶ 2 Cr2O3 + 3 MoO2   -1685 ± 40 kJ/mol
RhBr3 + Pd: no products of lower energy found
YI3 + Dy: no products of lower energy found
LuN + Th: no products of lower energy found
IrO2 + Sb2O5: no products of lower energy found